## Crystal structure (computed, ±3 kJ/mol per atom)

SrEr2O4
Space group Pnma (No. 62), 28 atoms in the conventional cell
Cell: a = 9.998 Å, b = 3.374 Å, c = 11.822 Å
Sr ×4; neighbours 8 O at 2.59–2.85 Å
Er ×4; neighbours 6 O at 2.20–2.33 Å
Er ×4; neighbours 6 O at 2.23–2.30 Å
O ×4; neighbours 3 Er at 2.20–2.23 Å, 2 Sr at 2.74–2.85 Å
O ×4; neighbours 3 Er at 2.29–2.33 Å, 2 Sr at 2.59 Å
O ×4; neighbours 3 Er at 2.24–2.28 Å, 2 Sr at 2.71 Å
O ×4; neighbours 3 Er at 2.23–2.30 Å, 2 Sr at 2.60 Å
Volume 99.7 Å³ per formula unit, formation energy -2510 kJ/mol

## Crystal structures (±0.05 eV per atom)

### CN3Cl
Space group P2_1/c (No. 14), 20 atoms in the conventional cell
Cell: a = 3.798 Å, b = 10.705 Å, c = 8.315 Å, β = 100.36 °
C ×4 at 0.8604 0.6383 0.0887; neighbours 3 N at 1.29–1.45 Å
N ×4 at 0.8585 0.5303 0.9834; neighbours 1 N at 1.24 Å, 1 C at 1.45 Å
N ×4 at 0.6340 0.7265 0.0126; neighbours 1 C at 1.36 Å, 1 Cl at 1.67 Å
N ×4 at 0.0362 0.6392 0.2368; neighbours 1 C at 1.29 Å
Cl ×4 at 0.6553 0.8614 0.1155; neighbours 1 N at 1.67 Å
Volume 83.2 Å³ per formula unit, formation energy 6.09 eV per formula unit

---

### TlAsSe2
Space group P2_1/c (No. 14), 64 atoms in the conventional cell
Cell: a = 6.233 Å, b = 23.446 Å, c = 12.398 Å, β = 108.36 °
Tl ×4 at 0.8409 0.5772 0.3780; neighbours 7 Se at 3.03–3.54 Å
Tl ×4 at 0.1356 0.5654 0.1046; neighbours 7 Se at 3.07–3.74 Å
Tl ×4 at 0.6737 0.6717 0.0062; neighbours 7 Se at 3.12–3.51 Å
Tl ×4 at 0.9526 0.6789 0.7305; neighbours 7 Se at 3.02–3.53 Å
As ×4 at 0.5788 0.5572 0.5995; neighbours 4 Se at 2.40–2.86 Å
As ×4 at 0.3633 0.8152 0.7539; neighbours 3 Se at 2.37–2.48 Å
As ×4 at 0.2163 0.7085 0.5148; neighbours 3 Se at 2.35–2.53 Å
As ×4 at 0.4104 0.5552 0.8541; neighbours 3 Se at 2.37–2.48 Å
Se ×4 at 0.9876 0.8119 0.7606; neighbours 1 As at 2.37 Å, 4 Tl at 3.14–3.74 Å
Se ×4 at 0.8480 0.3068 0.0154; neighbours 1 As at 2.35 Å, 4 Tl at 3.02–3.36 Å
Se ×4 at 0.5577 0.8082 0.9615; neighbours 2 As at 2.45–2.48 Å, 3 Tl at 3.29–3.54 Å
Se ×4 at 0.3428 0.5433 0.3882; neighbours 2 As at 2.40–2.59 Å, 3 Tl at 3.19–3.38 Å
Se ×4 at 0.4456 0.7837 0.2227; neighbours 2 As at 2.43–2.53 Å, 3 Tl at 3.23–3.51 Å
Se ×4 at 0.7883 0.9377 0.3403; neighbours 2 As at 2.42–2.86 Å, 4 Tl at 3.07–3.50 Å
Se ×4 at 0.2303 0.9355 0.1455; neighbours 2 As at 2.42–2.48 Å, 3 Tl at 3.35–3.53 Å
Se ×4 at 0.6557 0.9565 0.6299; neighbours 1 As at 2.37 Å, 4 Tl at 3.03–3.39 Å
Volume 107.5 Å³ per formula unit, formation energy -0.93 eV per formula unit

---

### BaV3O8
Space group P2_1/m (No. 11), 24 atoms in the conventional cell
Cell: a = 7.411 Å, b = 5.539 Å, c = 8.166 Å, β = 107.51 °
Ba ×2 at 0.7816 0.2500 0.0975; neighbours 14 O at 2.64–3.55 Å
V ×2 at 0.0728 0.7500 0.3633; neighbours 4 O at 1.63–1.80 Å
V ×2 at 0.4172 0.2500 0.6842; neighbours 4 O at 1.64–1.75 Å
V ×2 at 0.2929 0.2500 0.2152; neighbours 6 O at 1.64–2.18 Å
O ×4 at 0.4751 0.5024 0.1951; neighbours 2 V at 1.74–1.98 Å, 2 Ba at 2.91–2.97 Å
O ×4 at 0.8676 0.9968 0.7281; neighbours 2 V at 1.71–1.96 Å, 2 Ba at 2.90–3.55 Å
O ×2 at 0.4376 0.2500 0.4902; neighbours 2 V at 1.64–2.18 Å
O ×2 at 0.1741 0.7500 0.5699; neighbours 1 V at 1.63 Å, 1 Ba at 2.64 Å
O ×2 at 0.1695 0.2500 0.0119; neighbours 1 V at 1.64 Å, 3 Ba at 2.97–3.16 Å
O ×2 at 0.8187 0.7500 0.3141; neighbours 2 V at 1.75–1.80 Å, 2 Ba at 3.25 Å
Volume 159.9 Å³ per formula unit, formation energy -32.30 eV per formula unit

---

### Na2FeO2
Space group P2_1/c (No. 14), 20 atoms in the conventional cell
Cell: a = 7.920 Å, b = 5.874 Å, c = 5.652 Å, β = 95.63 °
Na ×4 at 0.5188 0.7444 0.5058; neighbours 4 O at 2.32–2.42 Å
Na ×4 at 0.8328 0.3363 0.9416; neighbours 6 O at 2.31–3.02 Å
Fe ×4 at 0.8545 0.6356 0.3347; neighbours 4 O at 1.90–2.14 Å
O ×4 at 0.6497 0.0290 0.7594; neighbours 1 Fe at 1.90 Å, 6 Na at 2.32–2.54 Å
O ×4 at 0.9427 0.5996 0.6955; neighbours 3 Fe at 1.91–2.14 Å, 4 Na at 2.31–3.02 Å
Volume 65.4 Å³ per formula unit, formation energy -7.44 eV per formula unit

---

### Na2La3NbSi2S4O24
Space group P1 (No. 1), 108 atoms in the conventional cell
Cell: a = 8.568 Å, b = 8.737 Å, c = 24.084 Å, α = 89.00 °, β = 89.96 °, γ = 61.11 °
Na: neighbours 5 to 6 O at 2.21–3.01 Å
La: neighbours 7 to 9 O at 2.19–3.33 Å
Nb: neighbours 6 O at 1.78–2.24 Å
Si: neighbours 4 O at 1.56–1.74 Å
S: neighbours 4 O at 1.43–1.51 Å
O: neighbours 0 to 1 S at 1.43–1.51 Å, 0 to 2 La at 2.19–3.33 Å, 0 to 1 Si at 1.56–1.74 Å, 0 to 2 Na at 2.21–3.01 Å, 0 to 1 Nb at 1.78–2.24 Å
Volume 526.0 Å³ per formula unit, formation energy -91.67 eV per formula unit

---

### Ta2RuOs
Space group Fm-3m (No. 225), 16 atoms in the conventional cell
Cell: a = 6.311 Å
Ta ×8 at 0.7500 0.7500 0.7500; neighbours 4 Ru at 2.73 Å, 4 Os at 2.73 Å, 6 Ta at 3.16 Å
Os ×4 at 0.0000 0.0000 0.0000; neighbours 8 Ta at 2.73 Å, 6 Ru at 3.16 Å
Ru ×4 at 0.0000 0.5000 0.0000; neighbours 8 Ta at 2.73 Å, 6 Os at 3.16 Å
Volume 62.8 Å³ per formula unit, formation energy -1.21 eV per formula unit

---

### NiW2O8
Space group P-1 (No. 2), 11 atoms in the conventional cell
Cell: a = 4.924 Å, b = 5.394 Å, c = 5.830 Å, α = 110.30 °, β = 90.63 °, γ = 114.70 °
Ni ×1 at 0.5000 0.0000 0.0000; neighbours 6 O at 1.99–2.04 Å
W ×2 at 0.2402 0.5172 0.3216; neighbours 6 O at 1.75–2.20 Å
O ×2 at 0.8112 0.3072 0.3137; neighbours 2 W at 1.93–2.07 Å, 1 Ni at 2.04 Å
O ×2 at 0.7071 0.7419 0.9295; neighbours 1 W at 1.75 Å, 1 Ni at 1.99 Å
O ×2 at 0.6882 0.7225 0.4654; neighbours 2 W at 2.02–2.20 Å
O ×2 at 0.2674 0.7928 0.2160; neighbours 1 W at 1.75 Å, 1 Ni at 2.02 Å
Volume 129.7 Å³ per formula unit, formation energy -17.36 eV per formula unit

---

### TaCo2
Space group P6_3/mmc (No. 194), 12 atoms in the conventional cell
Cell: a = 4.753 Å, c = 7.737 Å
Ta ×4 at 0.6667 0.3333 0.5646; neighbours 12 Co at 2.78 Å, 4 Ta at 2.87–2.92 Å
Co ×6 at 0.1686 0.3372 0.7500; neighbours 6 Co at 2.35–2.40 Å, 6 Ta at 2.78 Å
Co ×2 at 0.0000 0.0000 0.5000; neighbours 6 Co at 2.38 Å, 6 Ta at 2.79 Å
Volume 37.9 Å³ per formula unit, formation energy -0.68 eV per formula unit